Relaxed crystal structures (calculated, ±0.7 kcal/mol per atom)

### CaPBrO8
Space group C2/c (No. 15), 44 atoms in the conventional cell
Cell: a = 21.847 Å, b = 6.322 Å, c = 6.962 Å, β = 94.43 °
Ca ×4 at 0.0000 0.3541 0.7500; neighbours 8 O at 2.30–2.78 Å
P ×4 at 0.0000 0.8369 0.7500; neighbours 4 O at 1.51–1.55 Å
Br ×4 at 0.2500 0.7500 0.0000
O ×8 at 0.0503 0.0098 0.7642; neighbours 1 P at 1.55 Å, 1 Ca at 2.44 Å
O ×8 at 0.4990 0.1920 0.9228; neighbours 1 P at 1.51 Å, 2 Ca at 2.30–2.45 Å
O ×8 at 0.1252 0.4045 0.8440; neighbours 1 O at 1.21 Å, 1 Ca at 2.78 Å
O ×8 at 0.3452 0.2171 0.0528; neighbours 1 O at 1.21 Å
Volume 239.7 Å³ per formula unit, formation energy −318 kcal/mol

### SrEuBiSbO6
Space group F-43m (No. 216), 40 atoms in the conventional cell
Cell: a = 8.417 Å
Sr ×4 at 0.0000 0.5000 0.0000; neighbours 12 O at 2.98 Å
Eu ×4 at 0.5000 0.5000 0.0000; neighbours 12 O at 2.98 Å
Bi ×4 at 0.7500 0.7500 0.2500; neighbours 6 O at 2.25 Å
Sb ×4 at 0.2500 0.7500 0.2500; neighbours 6 O at 1.96 Å
O ×24 at 0.0168 0.7500 0.2500; neighbours 1 Sb at 1.96 Å, 1 Bi at 2.25 Å, 2 Eu at 2.98 Å, 2 Sr at 2.98 Å
Volume 149.1 Å³ per formula unit, formation energy −500 kcal/mol